Relaxed crystal structures (calculated, from a machine-learned potential, ±1.2 kcal/mol per atom)

CoH2N4S4
Space group P2_1/c (No. 14), 88 atoms in the conventional cell
Cell: a = 12.030 Å, b = 14.647 Å, c = 8.335 Å, β = 94.87 °
Co ×4 at 0.6929 0.5942 0.6313; neighbours 1 H at 1.52 Å, 1 N at 1.84 Å, 3 S at 2.09–2.21 Å
Co ×4 at 0.1571 0.5474 0.2783; neighbours 1 H at 1.82 Å, 2 N at 1.88–1.92 Å, 1 S at 2.36 Å
H ×4 at 0.9453 0.6845 0.6760; neighbours 1 N at 1.04 Å
H ×4 at 0.3255 0.6822 0.2484; neighbours 1 S at 1.35 Å
H ×4 at 0.7190 0.4942 0.6046; neighbours 2 Co at 1.52–1.82 Å
H ×4 at 0.6285 0.6237 0.1915; neighbours 1 N at 1.04 Å
S ×4 at 0.5863 0.5869 0.8164; neighbours 1 N at 1.64 Å, 1 Co at 2.09 Å
S ×4 at 0.7907 0.6354 0.9553; neighbours 2 N at 1.55–1.60 Å
S ×4 at 0.5569 0.5869 0.4447; neighbours 1 N at 1.64 Å, 1 Co at 2.16 Å
S ×4 at 0.7675 0.6385 0.4115; neighbours 1 N at 1.65 Å, 1 Co at 2.21 Å
S ×4 at 0.1405 0.6934 0.3926; neighbours 1 N at 1.68 Å, 1 Co at 2.36 Å
S ×4 at 0.0888 0.5422 0.6263; neighbours 2 N at 1.48–2.01 Å
S ×4 at 0.2834 0.6058 0.9500; neighbours 2 N at 1.50–1.58 Å
S ×4 at 0.3955 0.7326 0.1654; neighbours 1 H at 1.35 Å, 1 N at 1.67 Å
N ×4 at 0.8110 0.6278 0.7747; neighbours 1 S at 1.55 Å, 1 Co at 1.84 Å
N ×4 at 0.6630 0.6140 0.9822; neighbours 2 S at 1.60–1.64 Å
N ×4 at 0.9861 0.5003 0.6793; neighbours 1 S at 1.48 Å, 1 Co at 1.92 Å
N ×4 at 0.6438 0.6214 0.3160; neighbours 1 H at 1.04 Å, 2 S at 1.64 Å
N ×4 at 0.9837 0.7182 0.5853; neighbours 1 H at 1.04 Å, 1 N at 1.24 Å
N ×4 at 0.0570 0.6677 0.5380; neighbours 1 N at 1.24 Å, 2 S at 1.68–2.01 Å
N ×4 at 0.2130 0.5756 0.0801; neighbours 1 S at 1.50 Å, 1 Co at 1.88 Å
N ×4 at 0.3760 0.6809 0.9859; neighbours 2 S at 1.58–1.67 Å
Volume 182.9 Å³ per formula unit, formation energy 123 kcal/mol

Na5CoHO4
Space group Pnma (No. 62), 88 atoms in the conventional cell
Cell: a = 9.785 Å, b = 10.004 Å, c = 11.725 Å
Na ×8 at 0.9937 0.5900 0.7142; neighbours 4 O at 2.26–2.54 Å
Na ×8 at 0.0726 0.0647 0.9118; neighbours 4 O at 2.29–2.37 Å
Na ×4 at 0.0840 0.7500 0.9441; neighbours 5 O at 2.40–2.53 Å
Na ×4 at 0.1139 0.2500 0.4805; neighbours 5 O at 2.33–2.49 Å
Na ×8 at 0.1311 0.5615 0.4876; neighbours 5 O at 2.29–3.02 Å
Na ×8 at 0.2173 0.5781 0.1812; neighbours 4 O at 2.27–2.73 Å
Co ×4 at 0.0134 0.2500 0.7099; neighbours 3 O at 1.82–1.88 Å
Co ×4 at 0.2081 0.2500 0.1130; neighbours 3 O at 1.81–1.88 Å
H ×8 at 0.2453 0.6318 0.7989; neighbours 1 O at 0.97 Å
O ×4 at 0.0603 0.7500 0.1480; neighbours 1 Co at 1.82 Å, 5 Na at 2.34–2.40 Å
O ×8 at 0.0618 0.0982 0.6244; neighbours 1 Co at 1.88 Å, 5 Na at 2.26–2.36 Å
O ×8 at 0.0964 0.0980 0.1042; neighbours 1 Co at 1.88 Å, 6 Na at 2.29–3.02 Å
O ×4 at 0.1068 0.7500 0.6142; neighbours 1 Co at 1.81 Å, 5 Na at 2.27–2.43 Å
O ×8 at 0.2456 0.0814 0.3687; neighbours 1 H at 0.97 Å, 6 Na at 2.29–2.73 Å
Volume 143.5 Å³ per formula unit, formation energy -374 kcal/mol

Na4Co3H18P4O24
Space group P2_1/c (No. 14), 106 atoms in the conventional cell
Cell: a = 7.308 Å, b = 9.141 Å, c = 15.116 Å, β = 95.07 °
Na ×4 at 0.5495 0.6071 0.7183; neighbours 6 O at 2.32–2.53 Å
Na ×4 at 0.2587 0.5165 0.8695; neighbours 6 O at 2.35–2.64 Å
Co ×2 at 0.5000 0.5000 0.5000; neighbours 6 O at 2.03–2.14 Å
Co ×4 at 0.0293 0.7376 0.5037; neighbours 5 O at 1.99–2.33 Å
P ×4 at 0.1041 0.5244 0.3826; neighbours 4 O at 1.52–1.55 Å
P ×4 at 0.7541 0.9766 0.4278; neighbours 4 O at 1.50–1.59 Å
H ×4 at 0.8792 0.5047 0.8021; neighbours 1 O at 1.00 Å
H ×4 at 0.1621 0.6624 0.6995; neighbours 1 O at 0.97 Å
H ×4 at 0.2370 0.7180 0.2657; neighbours 1 O at 0.98 Å
H ×4 at 0.8571 0.7543 0.1845; neighbours 1 O at 0.98 Å
H ×4 at 0.8510 0.6862 0.2780; neighbours 1 O at 0.97 Å
H ×4 at 0.6358 0.7436 0.0446; neighbours 1 O at 0.98 Å
H ×4 at 0.4257 0.7366 0.0544; neighbours 1 O at 0.99 Å
H ×4 at 0.7240 0.5997 0.3875; neighbours 1 O at 0.99 Å
H ×4 at 0.5509 0.6956 0.3747; neighbours 1 O at 0.97 Å
O ×4 at 0.5764 0.9400 0.3748; neighbours 1 P at 1.50 Å, 2 Na at 2.35–2.40 Å
O ×4 at 0.8064 0.8669 0.5027; neighbours 1 P at 1.54 Å, 1 Co at 2.01 Å, 1 Na at 2.45 Å
O ×4 at 0.2343 0.5577 0.4657; neighbours 1 P at 1.54 Å, 2 Co at 2.03–2.33 Å
O ×4 at 0.9776 0.6311 0.6137; neighbours 1 P at 1.55 Å, 1 Co at 1.99 Å
O ×4 at 0.9495 0.6395 0.3877; neighbours 1 P at 1.55 Å, 1 Co at 2.01 Å
O ×4 at 0.2452 0.8699 0.5294; neighbours 1 P at 1.55 Å, 1 Co at 2.00 Å, 1 Na at 2.64 Å
O ×4 at 0.1962 0.5400 0.2968; neighbours 1 P at 1.52 Å, 1 Na at 2.32 Å
O ×4 at 0.9186 0.9718 0.3656; neighbours 1 H at 1.00 Å, 1 P at 1.59 Å, 1 Na at 2.48 Å
O ×4 at 0.2563 0.6802 0.7481; neighbours 2 H at 0.97 Å, 2 Na at 2.33–2.37 Å
O ×4 at 0.7808 0.6952 0.2204; neighbours 2 H at 0.97 Å, 2 Na at 2.37–2.47 Å
O ×4 at 0.5350 0.7006 0.5669; neighbours 2 H at 0.98 Å, 1 Co at 2.10 Å, 1 Na at 2.44 Å
O ×4 at 0.5886 0.5943 0.3817; neighbours 2 H at 0.97–0.99 Å, 1 Co at 2.14 Å, 1 Na at 2.53 Å
Volume 502.9 Å³ per formula unit, formation energy -2100 kcal/mol


Relaxed crystal structure (±0.05 eV per atom)

### NaCoHP2O7
Space group P-1 (No. 2), 24 atoms in the conventional cell
Cell: a = 6.479 Å, b = 6.503 Å, c = 6.616 Å, α = 66.83 °, β = 83.94 °, γ = 87.31 °
Na ×2; neighbours 7 O at 2.34–2.95 Å
Co ×2; neighbours 6 O at 2.04–2.20 Å
P ×2; neighbours 4 O at 1.49–1.58 Å
P ×2; neighbours 4 O at 1.51–1.60 Å
H ×2; neighbours 1 O at 1.03 Å
O ×2; neighbours 1 P at 1.50 Å, 1 Co at 2.04 Å, 1 Na at 2.34 Å
O ×2; neighbours 2 P at 1.58–1.60 Å
O ×2; neighbours 1 H at 1.03 Å, 1 P at 1.57 Å, 1 Co at 2.20 Å, 1 Na at 2.95 Å
O ×2; neighbours 1 P at 1.51 Å, 1 Co at 2.07 Å, 1 Na at 2.47 Å
O ×2; neighbours 1 P at 1.54 Å, 2 Co at 2.13 Å, 1 Na at 2.60 Å
O ×2; neighbours 1 P at 1.49 Å, 1 Co at 2.07 Å, 1 Na at 2.56 Å
O ×2; neighbours 1 P at 1.51 Å, 2 Na at 2.37–2.43 Å
Volume 127.4 Å³ per formula unit, formation energy -26.48 eV per formula unit